Crystal structures (calculated, ±0.05 eV/atom)

### Li4Cu3Fe3Sn2O16
Space group P1 (No. 1), 28 atoms in the conventional cell
Cell: a = 5.797 Å, b = 5.841 Å, c = 9.527 Å, α = 89.33 °, β = 89.48 °, γ = 60.27 °
Li ×1 at 0.3300 0.3366 0.1035; neighbours 4 O at 1.89–2.03 Å
Li ×1 at 0.0043 0.9936 0.0049; neighbours 4 O at 1.79–1.93 Å
Li ×1 at 0.9998 0.0042 0.5061; neighbours 4 O at 1.78–1.92 Å
Li ×1 at 0.6586 0.6655 0.6077; neighbours 4 O at 1.89–2.05 Å
Fe ×1 at 0.1696 0.1685 0.7859; neighbours 6 O at 1.85–1.91 Å
Fe ×1 at 0.3387 0.8294 0.2864; neighbours 6 O at 1.83–2.09 Å
Fe ×1 at 0.8317 0.3388 0.2834; neighbours 6 O at 1.99–2.02 Å
Cu ×1 at 0.1691 0.6604 0.7854; neighbours 6 O at 1.97–2.04 Å
Cu ×1 at 0.6614 0.1689 0.7862; neighbours 6 O at 1.96–2.03 Å
Cu ×1 at 0.8286 0.8317 0.2857; neighbours 6 O at 1.97–2.03 Å
Sn ×1 at 0.3375 0.3320 0.5091; neighbours 6 O at 2.00–2.15 Å
Sn ×1 at 0.6729 0.6675 0.0075; neighbours 6 O at 2.00–2.14 Å
O ×1 at 0.1664 0.6825 0.4012; neighbours 1 Li at 1.92 Å, 1 Fe at 1.93 Å, 1 Cu at 2.03 Å, 1 Sn at 2.05 Å
O ×1 at 0.4815 0.4796 0.6616; neighbours 1 Li at 1.89 Å, 2 Cu at 1.97 Å, 1 Sn at 2.08 Å
O ×1 at 0.3224 0.3225 0.8905; neighbours 1 Fe at 1.85 Å, 2 Cu at 1.97 Å, 1 Li at 2.03 Å
O ×1 at 0.0096 0.0085 0.6928; neighbours 1 Li at 1.78 Å, 1 Fe at 1.85 Å, 2 Cu at 1.96 Å
O ×1 at 0.0219 0.9883 0.1922; neighbours 1 Li at 1.79 Å, 2 Fe at 1.83–1.99 Å, 1 Cu at 1.97 Å
O ×1 at 0.6809 0.1566 0.4022; neighbours 1 Li at 1.89 Å, 1 Cu at 2.00 Å, 1 Sn at 2.00 Å, 1 Fe at 2.01 Å
O ×1 at 0.0317 0.4692 0.6669; neighbours 1 Fe at 1.89 Å, 1 Li at 1.96 Å, 1 Cu at 2.02 Å, 1 Sn at 2.15 Å
O ×1 at 0.4692 0.0324 0.6682; neighbours 1 Fe at 1.88 Å, 1 Li at 1.95 Å, 1 Cu at 2.02 Å, 1 Sn at 2.14 Å
O ×1 at 0.8418 0.8437 0.9004; neighbours 1 Li at 1.87 Å, 2 Cu at 1.97 Å, 1 Sn at 2.00 Å
O ×1 at 0.1569 0.1721 0.4036; neighbours 1 Li at 1.90 Å, 1 Sn at 2.00 Å, 2 Fe at 2.00–2.07 Å
O ×1 at 0.5061 0.9672 0.1640; neighbours 1 Fe at 1.92 Å, 1 Li at 1.96 Å, 1 Cu at 2.00 Å, 1 Sn at 2.14 Å
O ×1 at 0.9680 0.5255 0.1598; neighbours 1 Li at 1.90 Å, 1 Cu at 1.97 Å, 1 Fe at 2.00 Å, 1 Sn at 2.08 Å
O ×1 at 0.6422 0.6780 0.3931; neighbours 2 Fe at 1.84–2.02 Å, 1 Cu at 1.99 Å, 1 Li at 2.05 Å
O ×1 at 0.3226 0.8508 0.8959; neighbours 1 Li at 1.91 Å, 1 Fe at 1.91 Å, 1 Cu at 2.04 Å, 1 Sn at 2.06 Å
O ×1 at 0.5218 0.5084 0.1509; neighbours 1 Li at 1.89 Å, 2 Fe at 2.01–2.09 Å, 1 Sn at 2.06 Å
O ×1 at 0.8547 0.3177 0.8970; neighbours 1 Fe at 1.90 Å, 1 Li at 1.93 Å, 1 Cu at 2.03 Å, 1 Sn at 2.07 Å
Volume 280.1 Å³ per formula unit, formation energy -1.484 eV/atom

### YErIn2
Space group Fm-3m (No. 225), 16 atoms in the conventional cell
Cell: a = 7.405 Å
Y ×4 at 0.5000 0.5000 0.5000; neighbours 8 In at 3.21 Å, 6 Er at 3.70 Å
Er ×4 at 0.5000 0.0000 0.5000; neighbours 8 In at 3.21 Å, 6 Y at 3.70 Å
In ×8 at 0.7500 0.2500 0.2500; neighbours 4 Er at 3.21 Å, 4 Y at 3.21 Å
Volume 101.5 Å³ per formula unit, formation energy -0.577 eV/atom
Same arrangement of atoms: SrCaAg2, CaYbIn2, DyHoZn2, NaNdHg2